## Crystal structures (computed, ±0.7 kcal/mol per atom)

K4CrO4
Space group P-1 (No. 2), 18 atoms in the conventional cell
Cell: a = 6.284 Å, b = 6.378 Å, c = 9.296 Å, α = 72.45 °, β = 80.02 °, γ = 66.96 °
K ×2 at 0.7813 0.0355 0.3769
K ×2 at 0.7537 0.5777 0.1559
K ×2 at 0.2504 0.7713 0.0360
K ×2 at 0.2787 0.5066 0.4402
Cr ×2 at 0.7323 0.8435 0.7525
O ×2 at 0.0448 0.2913 0.3764
O ×2 at 0.5598 0.1381 0.6602
O ×2 at 0.4454 0.3325 0.1888
O ×2 at 0.1119 0.1712 0.0995
Volume 163.1 Å³ per formula unit, formation energy -383 kcal/mol

---

K2CrO4
Space group Pnma (No. 62), 28 atoms in the conventional cell
Cell: a = 7.613 Å, b = 5.821 Å, c = 10.282 Å
K ×4 at 0.1627 0.2500 0.9138
K ×4 at 0.5143 0.7500 0.8032
Cr ×4 at 0.7299 0.2500 0.9219
O ×8 at 0.3066 0.0189 0.6515
O ×4 at 0.6998 0.7500 0.5741
O ×4 at 0.5139 0.2500 0.9174
Volume 113.9 Å³ per formula unit, formation energy -334 kcal/mol

---

K6Cr2O9
Space group Cm (No. 8), 34 atoms in the conventional cell
Cell: a = 9.853 Å, b = 8.099 Å, c = 7.326 Å, β = 90.63 °
K ×2 at 0.0061 0.5000 0.0254
K ×4 at 0.7559 0.7487 0.2887
K ×4 at 0.2522 0.2550 0.7928
K ×2 at 0.5299 0.5000 0.5086
Cr ×2 at 0.9843 0.5000 0.5017
Cr ×2 at 0.5230 0.5000 0.9845
O ×2 at 0.6867 0.5000 0.0688
O ×4 at 0.0034 0.1739 0.8647
O ×2 at 0.8150 0.5000 0.5640
O ×4 at 0.0066 0.3260 0.3731
O ×2 at 0.1062 0.5000 0.6657
O ×2 at 0.2743 0.5000 0.0582
O ×2 at 0.4023 0.5000 0.1676
Volume 292.3 Å³ per formula unit, formation energy -716 kcal/mol

---

K2Cr3O9
Space group P2_1 (No. 4), 28 atoms in the conventional cell
Cell: a = 8.120 Å, b = 5.873 Å, c = 9.269 Å, β = 115.37 °
K ×2 at 0.1967 0.2450 0.0907
K ×2 at 0.7864 0.2688 0.2593
Cr ×2 at 0.5057 0.5161 0.5049
Cr ×2 at 0.4849 0.7498 0.1874
Cr ×2 at 0.0766 0.7481 0.3113
O ×2 at 0.5205 0.5103 0.2999
O ×2 at 0.4493 0.4780 0.6883
O ×2 at 0.3198 0.7597 0.4227
O ×2 at 0.3453 0.2379 0.4180
O ×2 at 0.2717 0.7701 0.0665
O ×2 at 0.6019 0.7358 0.0846
O ×2 at 0.0211 0.5286 0.1945
O ×2 at 0.9946 0.4748 0.7972
O ×2 at 0.9797 0.7271 0.4302
Volume 199.7 Å³ per formula unit, formation energy -621 kcal/mol

* * *

## Crystal structures (±0.03 eV/atom)

### K3CrO4
Space group P-1 (No. 2), 16 atoms in the conventional cell
Cell: a = 6.095 Å, b = 6.120 Å, c = 7.622 Å, α = 91.00 °, β = 98.25 °, γ = 99.46 °
K ×2 at 0.2247 0.8106 0.0219; neighbours 6 O at 2.63–2.91 Å
K ×2 at 0.7738 0.2069 0.4783; neighbours 8 O at 2.67–3.45 Å
K ×2 at 0.7270 0.6582 0.1907; neighbours 5 O at 2.57–2.79 Å
Cr ×2 at 0.7648 0.7421 0.7165; neighbours 4 O at 1.68–1.73 Å
O ×2 at 0.3480 0.2438 0.4968; neighbours 1 Cr at 1.68 Å, 4 K at 2.57–3.45 Å
O ×2 at 0.8984 0.5219 0.7666; neighbours 1 Cr at 1.71 Å, 5 K at 2.68–3.21 Å
O ×2 at 0.0311 0.0260 0.2401; neighbours 1 Cr at 1.72 Å, 5 K at 2.63–2.88 Å
O ×2 at 0.4407 0.2500 0.1493; neighbours 1 Cr at 1.73 Å, 5 K at 2.64–3.04 Å
Volume 138.7 Å³ per formula unit, formation energy -1.985 eV/atom

---

### KCrO3
Space group Pm (No. 6), 5 atoms in the conventional cell
Cell: a = 4.728 Å, b = 3.144 Å, c = 4.758 Å, β = 90.13 °
K ×1 at 0.4556 0.5000 0.4529; neighbours 11 O at 2.66–3.45 Å
Cr ×1 at 0.9207 0.0000 0.9209; neighbours 4 O at 1.63–1.82 Å
O ×1 at 0.0569 0.5000 0.0589; neighbours 2 Cr at 1.82 Å, 3 K at 2.66–3.45 Å
O ×1 at 0.5810 0.0000 0.9837; neighbours 1 Cr at 1.63 Å, 4 K at 2.80–3.03 Å
O ×1 at 0.9858 0.0000 0.5837; neighbours 1 Cr at 1.63 Å, 4 K at 2.79–3.02 Å
Volume 70.7 Å³ per formula unit, formation energy -1.896 eV/atom

---

### K2Cr2O7
Space group P-1 (No. 2), 44 atoms in the conventional cell
Cell: a = 7.311 Å, b = 7.356 Å, c = 13.305 Å, α = 95.50 °, β = 98.77 °, γ = 90.76 °
K ×2 at 0.1198 0.6536 0.6407; neighbours 8 O at 2.67–3.16 Å
K ×2 at 0.2506 0.7633 0.3465; neighbours 10 O at 2.71–3.25 Å
K ×2 at 0.6611 0.9201 0.1582; neighbours 9 O at 2.72–3.04 Å
K ×2 at 0.7070 0.6622 0.8596; neighbours 9 O at 2.72–3.48 Å
Cr ×2 at 0.5985 0.7733 0.6052; neighbours 4 O at 1.61–1.79 Å
Cr ×2 at 0.7967 0.8168 0.4132; neighbours 4 O at 1.61–1.78 Å
Cr ×2 at 0.8117 0.4345 0.1122; neighbours 4 O at 1.61–1.78 Å
Cr ×2 at 0.8120 0.1570 0.9180; neighbours 4 O at 1.61–1.79 Å
O ×2 at 0.7358 0.6166 0.6475; neighbours 1 Cr at 1.62 Å, 3 K at 2.81–2.85 Å
O ×2 at 0.5567 0.9111 0.7013; neighbours 1 Cr at 1.62 Å, 3 K at 2.84–3.01 Å
O ×2 at 0.4091 0.6822 0.5415; neighbours 1 Cr at 1.61 Å, 2 K at 2.67–2.80 Å
O ×2 at 0.7085 0.9072 0.5251; neighbours 2 Cr at 1.78 Å, 1 K at 2.81 Å
O ×2 at 0.9676 0.6857 0.4469; neighbours 1 Cr at 1.62 Å, 3 K at 2.68–2.71 Å
O ×2 at 0.8696 0.9819 0.3563; neighbours 1 Cr at 1.62 Å, 3 K at 2.68–3.25 Å
O ×2 at 0.6373 0.6974 0.3367; neighbours 1 Cr at 1.61 Å, 3 K at 2.90–3.16 Å
O ×2 at 0.6778 0.3022 0.1624; neighbours 1 Cr at 1.63 Å, 3 K at 2.79 Å
O ×2 at 0.9704 0.5285 0.2010; neighbours 1 Cr at 1.62 Å, 3 K at 2.76–3.00 Å
O ×2 at 0.6920 0.5869 0.0546; neighbours 1 Cr at 1.61 Å, 2 K at 2.72 Å
O ×2 at 0.9302 0.2995 0.0254; neighbours 2 Cr at 1.78 Å, 1 K at 2.85 Å
O ×2 at 0.6885 0.0014 0.9575; neighbours 1 Cr at 1.62 Å, 3 K at 2.72–2.87 Å
O ×2 at 0.9604 0.0635 0.8528; neighbours 1 Cr at 1.61 Å, 3 K at 2.79–3.48 Å
O ×2 at 0.6740 0.2826 0.8484; neighbours 1 Cr at 1.62 Å, 3 K at 2.72–2.84 Å
Volume 175.9 Å³ per formula unit, formation energy -1.934 eV/atom

---

### KCrO2
Space group P6_3/mmc (No. 194), 8 atoms in the conventional cell
Cell: a = 3.036 Å, c = 11.852 Å
K ×2 at 0.3333 0.6667 0.2500; neighbours 6 O at 2.62 Å
Cr ×2 at 0.0000 0.0000 0.5000; neighbours 6 O at 2.03 Å
O ×4 at 0.3333 0.6667 0.9141; neighbours 3 Cr at 2.03 Å, 3 K at 2.62 Å
Volume 47.3 Å³ per formula unit, formation energy -2.130 eV/atom
Same arrangement of atoms: CsYO2, Tb2CI, CsNdS2

---

### KCr20O40
Space group I4/m (No. 87), 122 atoms in the conventional cell
Cell: a = 9.727 Å, c = 14.562 Å
K ×2 at 0.0000 0.0000 0.0000; neighbours 12 O at 2.89–3.28 Å
Cr ×16 at 0.3348 0.8468 0.2000; neighbours 6 O at 1.86–1.94 Å
Cr ×16 at 0.3354 0.8469 0.3999; neighbours 6 O at 1.85–1.93 Å
Cr ×8 at 0.3372 0.8447 0.0000; neighbours 6 O at 1.87–1.94 Å
O ×16 at 0.3371 0.0377 0.2002; neighbours 3 Cr at 1.86–1.91 Å
O ×16 at 0.8377 0.5373 0.9001; neighbours 3 Cr at 1.85–1.92 Å
O ×8 at 0.3349 0.0370 0.0000; neighbours 3 Cr at 1.87–1.92 Å, 1 K at 3.28 Å
O ×16 at 0.7958 0.1555 0.0994; neighbours 3 Cr at 1.90–1.94 Å, 1 K at 2.89 Å
O ×16 at 0.2939 0.6579 0.1996; neighbours 3 Cr at 1.88–1.93 Å
O ×8 at 0.2939 0.6577 0.0000; neighbours 3 Cr at 1.87–1.93 Å
Volume 688.9 Å³ per formula unit, formation energy -1.982 eV/atom

---

### K2Cr2O7
Space group C2/m (No. 12), 44 atoms in the conventional cell
Cell: a = 13.721 Å, b = 5.980 Å, c = 8.077 Å, β = 99.73 °
K ×4 at 0.5945 0.0000 0.1892; neighbours 10 O at 2.64–3.06 Å
K ×4 at 0.6518 0.0000 0.6973; neighbours 11 O at 2.72–3.32 Å
Cr ×4 at 0.6352 0.5000 0.9933; neighbours 4 O at 1.61–1.78 Å
Cr ×4 at 0.6107 0.5000 0.4272; neighbours 4 O at 1.62–1.84 Å
O ×8 at 0.5785 0.2768 0.9128; neighbours 1 Cr at 1.62 Å, 3 K at 2.72–2.90 Å
O ×4 at 0.6425 0.5000 0.2150; neighbours 2 Cr at 1.78–1.84 Å, 3 K at 2.79–3.06 Å
O ×8 at 0.5281 0.2594 0.4298; neighbours 1 O at 1.48 Å, 1 Cr at 1.83 Å, 3 K at 2.76–2.95 Å
O ×4 at 0.7468 0.5000 0.9558; neighbours 1 Cr at 1.61 Å, 2 K at 2.64–2.91 Å
O ×4 at 0.7105 0.5000 0.5666; neighbours 1 Cr at 1.62 Å, 4 K at 3.04–3.32 Å
Volume 163.3 Å³ per formula unit, formation energy -1.703 eV/atom